# Relaxed crystal structures (calculated, from a machine-learned potential, ±0.05 eV/atom)

Ta5Ga3
Space group I4/mcm (No. 140), 32 atoms in the conventional cell
Cell: a = 10.196 Å, c = 5.101 Å
Ta ×16 at 0.9245 0.7780 0.5000; neighbours 6 Ga at 2.70–2.94 Å, 9 Ta at 2.92–3.38 Å
Ta ×4 at 0.0000 0.5000 0.7500; neighbours 10 Ta at 2.55–3.20 Å, 4 Ga at 2.70 Å
Ga ×8 at 0.8346 0.6654 0.0000; neighbours 10 Ta at 2.70–2.94 Å
Ga ×4 at 0.5000 0.5000 0.2500; neighbours 2 Ga at 2.55 Å, 8 Ta at 2.71 Å
Volume 132.6 Å³ per formula unit, formation energy -0.347 eV/atom
Same arrangement of atoms: W5Ge3, Ti5Ga3, Re5Si3, Cr5Si3

Sr2TbSnO6
Space group Fm-3m (No. 225), 40 atoms in the conventional cell
Cell: a = 8.268 Å
Sr ×8 at 0.2500 0.2500 0.2500; neighbours 12 O at 2.92 Å
Tb ×4 at 0.5000 0.5000 0.5000; neighbours 6 O at 2.11 Å
Sn ×4 at 0.5000 0.0000 0.5000; neighbours 6 O at 2.03 Å
O ×24 at 0.2450 0.5000 0.5000; neighbours 1 Sn at 2.03 Å, 1 Tb at 2.11 Å, 4 Sr at 2.92 Å
Volume 141.3 Å³ per formula unit, formation energy -2.938 eV/atom
Same arrangement of atoms: Cs2AgTaI6, Ca2FeWO6, Cs2KMoI6, Cs2KAsCl6

BiOF
Space group P2_1/c (No. 14), 12 atoms in the conventional cell
Cell: a = 5.701 Å, b = 5.906 Å, c = 5.904 Å, β = 96.83 °
Bi ×4 at 0.7414 0.4597 0.6957; neighbours 3 O at 2.16–2.28 Å, 3 F at 2.38–2.62 Å
O ×4 at 0.5724 0.1702 0.8752; neighbours 3 Bi at 2.16–2.28 Å
F ×4 at 0.9293 0.7723 0.9755; neighbours 3 Bi at 2.38–2.62 Å
Volume 49.3 Å³ per formula unit, formation energy -1.745 eV/atom

CaPrMo2O6
Space group Pmn2_1 (No. 31), 20 atoms in the conventional cell
Cell: a = 7.837 Å, b = 5.701 Å, c = 5.457 Å
Ca ×2 at 0.5000 0.6921 0.4856; neighbours 8 O at 2.33–2.75 Å
Pr ×2 at 0.5000 0.1936 0.0127; neighbours 9 O at 2.34–3.22 Å
Mo ×4 at 0.7495 0.7493 0.0005; neighbours 6 O at 2.04–2.05 Å
O ×2 at 0.0000 0.7139 0.0949; neighbours 2 Mo at 2.04 Å, 2 Pr at 2.34–3.22 Å, 1 Ca at 2.39 Å
O ×4 at 0.6999 0.4521 0.1983; neighbours 2 Mo at 2.05 Å, 1 Pr at 2.38 Å, 2 Ca at 2.60–2.75 Å
O ×4 at 0.2989 0.9511 0.3038; neighbours 2 Mo at 2.05 Å, 1 Ca at 2.38 Å, 2 Pr at 2.63–2.73 Å
O ×2 at 0.0000 0.2176 0.4013; neighbours 2 Mo at 2.04 Å, 1 Ca at 2.33 Å, 1 Pr at 2.42 Å
Volume 121.9 Å³ per formula unit, formation energy -2.648 eV/atom

Na2MnP2O7
Space group P1 (No. 1), 48 atoms in the conventional cell
Cell: a = 6.636 Å, b = 9.532 Å, c = 10.942 Å, α = 64.91 °, β = 85.91 °, γ = 73.09 °
Na ×1 at 0.6337 0.9000 0.6377; neighbours 4 O at 2.23–2.40 Å
Na ×1 at 0.3645 0.1070 0.3647; neighbours 4 O at 2.20–2.47 Å
Na ×1 at 0.1597 0.8557 0.0918; neighbours 6 O at 2.27–2.60 Å
Na ×1 at 0.7507 0.1544 0.8789; neighbours 8 O at 2.35–2.99 Å
Na ×1 at 0.9669 0.1910 0.5198; neighbours 6 O at 2.28–2.60 Å
Na ×1 at 0.0425 0.8126 0.4768; neighbours 6 O at 2.30–2.88 Å
Na ×1 at 0.4116 0.4991 0.0371; neighbours 5 O at 2.26–2.44 Å
Na ×1 at 0.8539 0.4886 0.9444; neighbours 6 O at 2.25–2.63 Å
Mn ×1 at 0.6527 0.5017 0.2651; neighbours 6 O at 2.14–2.26 Å
Mn ×1 at 0.7238 0.8924 0.2217; neighbours 6 O at 2.08–2.39 Å
Mn ×1 at 0.3573 0.4947 0.7418; neighbours 6 O at 2.14–2.22 Å
Mn ×1 at 0.2752 0.1016 0.7864; neighbours 6 O at 2.07–2.40 Å
P ×1 at 0.9225 0.1821 0.2025; neighbours 4 O at 1.51–1.65 Å
P ×1 at 0.5817 0.6979 0.4658; neighbours 4 O at 1.50–1.60 Å
P ×1 at 0.3039 0.1819 0.0493; neighbours 4 O at 1.51–1.62 Å
P ×1 at 0.8774 0.4436 0.6925; neighbours 4 O at 1.51–1.60 Å
P ×1 at 0.0819 0.8140 0.7966; neighbours 4 O at 1.51–1.65 Å
P ×1 at 0.4265 0.2975 0.5419; neighbours 4 O at 1.50–1.59 Å
P ×1 at 0.7082 0.8065 0.9567; neighbours 4 O at 1.51–1.62 Å
P ×1 at 0.1284 0.5461 0.3172; neighbours 4 O at 1.51–1.61 Å
O ×1 at 0.0870 0.2694 0.0979; neighbours 2 P at 1.62–1.65 Å, 1 Na at 2.26 Å
O ×1 at 0.3868 0.3189 0.9536; neighbours 1 P at 1.51 Å, 1 Mn at 2.19 Å, 2 Na at 2.31–2.75 Å
O ×1 at 0.2517 0.0880 0.9806; neighbours 1 P at 1.51 Å, 1 Mn at 2.07 Å, 1 Na at 2.27 Å
O ×1 at 0.4397 0.0741 0.1781; neighbours 1 P at 1.51 Å, 1 Mn at 2.08 Å, 1 Na at 2.20 Å
O ×1 at 0.7305 0.3267 0.1760; neighbours 1 P at 1.52 Å, 1 Mn at 2.19 Å, 2 Na at 2.41–2.57 Å
O ×1 at 0.0249 0.0995 0.3435; neighbours 1 P at 1.51 Å, 3 Na at 2.31–2.47 Å
O ×1 at 0.8905 0.0658 0.1504; neighbours 1 P at 1.51 Å, 1 Mn at 2.10 Å, 2 Na at 2.54–2.87 Å
O ×1 at 0.7767 0.5426 0.5412; neighbours 2 P at 1.60 Å
O ×1 at 0.5656 0.7012 0.3261; neighbours 1 P at 1.53 Å, 2 Mn at 2.19–2.22 Å
O ×1 at 0.6462 0.8463 0.4503; neighbours 1 P at 1.53 Å, 3 Na at 2.31–2.58 Å, 1 Mn at 2.39 Å
O ×1 at 0.3915 0.6784 0.5472; neighbours 1 P at 1.50 Å, 1 Mn at 2.16 Å, 1 Na at 2.30 Å
O ×1 at 0.6981 0.4452 0.7877; neighbours 1 P at 1.53 Å, 1 Mn at 2.22 Å, 2 Na at 2.30–2.44 Å
O ×1 at 0.9791 0.2742 0.7030; neighbours 1 P at 1.52 Å, 1 Mn at 2.12 Å, 2 Na at 2.46 Å
O ×1 at 0.0262 0.5265 0.7131; neighbours 1 P at 1.51 Å, 1 Mn at 2.16 Å, 2 Na at 2.63–2.88 Å
O ×1 at 0.9207 0.7231 0.9005; neighbours 2 P at 1.62–1.65 Å, 1 Na at 2.25 Å
O ×1 at 0.6266 0.6649 0.0439; neighbours 1 P at 1.51 Å, 1 Mn at 2.24 Å, 2 Na at 2.44–2.48 Å
O ×1 at 0.5715 0.9277 0.8307; neighbours 1 P at 1.51 Å, 1 Mn at 2.10 Å, 2 Na at 2.23–2.99 Å
O ×1 at 0.7729 0.8878 0.0332; neighbours 1 P at 1.51 Å, 1 Mn at 2.08 Å, 2 Na at 2.35–2.59 Å
O ×1 at 0.2782 0.6752 0.8182; neighbours 1 P at 1.51 Å, 1 Mn at 2.14 Å, 1 Na at 2.32 Å
O ×1 at 0.9769 0.8991 0.6561; neighbours 1 P at 1.51 Å, 3 Na at 2.30–2.52 Å
O ×1 at 0.1101 0.9288 0.8518; neighbours 1 P at 1.51 Å, 1 Mn at 2.09 Å, 2 Na at 2.43–2.80 Å
O ×1 at 0.2357 0.4557 0.4688; neighbours 2 P at 1.59–1.61 Å
O ×1 at 0.3565 0.1513 0.5570; neighbours 1 P at 1.54 Å, 3 Na at 2.31–2.54 Å, 1 Mn at 2.40 Å
O ×1 at 0.6164 0.3141 0.4594; neighbours 1 P at 1.50 Å, 1 Mn at 2.17 Å, 1 Na at 2.28 Å
O ×1 at 0.4486 0.2898 0.6832; neighbours 1 P at 1.53 Å, 2 Mn at 2.22–2.26 Å, 1 Na at 2.65 Å
O ×1 at 0.0224 0.7171 0.3024; neighbours 1 P at 1.52 Å, 1 Mn at 2.14 Å, 2 Na at 2.39–2.46 Å
O ×1 at 0.3070 0.5432 0.2220; neighbours 1 P at 1.52 Å, 2 Na at 2.26–2.60 Å, 1 Mn at 2.26 Å
O ×1 at 0.9809 0.4543 0.3116; neighbours 1 P at 1.51 Å, 1 Mn at 2.14 Å, 1 Na at 2.60 Å
Volume 149.7 Å³ per formula unit, formation energy -2.537 eV/atom

CrSe2
Space group F-43m (No. 216), 48 atoms in the conventional cell
Cell: a = 9.892 Å
Cr ×16 at 0.6181 0.3819 0.3819; neighbours 6 Se at 2.45–2.51 Å
Se ×16 at 0.6291 0.3709 0.1291; neighbours 3 Cr at 2.51 Å
Se ×16 at 0.3706 0.3706 0.3706; neighbours 3 Cr at 2.45 Å
Volume 60.5 Å³ per formula unit, formation energy -0.529 eV/atom
Same arrangement of atoms: MoS2, CrS2, PrI2